Relaxed crystal structures (computed, ±0.05 eV per atom)

### KMg6Zn
Space group P1 (No. 1), 8 atoms in the conventional cell
Cell: a = 4.855 Å, b = 5.358 Å, c = 8.748 Å, α = 104.00 °, β = 90.21 °, γ = 90.02 °
K ×1 at 0.5021 0.3858 0.5533; neighbours 1 Zn at 3.23 Å, 12 Mg at 3.64–4.20 Å, 2 K at 4.85 Å
Mg ×1 at 0.4991 0.3053 0.9786; neighbours 2 Zn at 2.65–2.91 Å, 7 Mg at 2.97–3.19 Å, 1 K at 3.85 Å
Mg ×1 at 0.5004 0.8439 0.2101; neighbours 1 Zn at 2.74 Å, 7 Mg at 3.00–3.19 Å, 1 K at 3.64 Å
Mg ×1 at 0.9983 0.0011 0.7803; neighbours 2 Zn at 2.92 Å, 6 Mg at 3.02–3.48 Å, 4 K at 3.99–4.20 Å
Mg ×1 at 0.9994 0.6305 0.9907; neighbours 2 Zn at 2.79 Å, 8 Mg at 2.97–3.43 Å
Mg ×1 at 0.0017 0.8156 0.4068; neighbours 5 Mg at 3.00–3.29 Å, 4 K at 3.78–3.87 Å
Mg ×1 at 0.0006 0.2211 0.1888; neighbours 9 Mg at 3.11–3.48 Å, 2 K at 3.93 Å
Zn ×1 at 0.4985 0.7967 0.8914; neighbours 7 Mg at 2.65–2.93 Å, 1 K at 3.23 Å
Volume 220.8 Å³ per formula unit, formation energy 1.05 eV per formula unit

### KMg6Zr
Space group P-6m2 (No. 187), 8 atoms in the conventional cell
Cell: a = 6.654 Å, c = 5.190 Å
K ×1 at 0.6667 0.3333 0.0000; neighbours 12 Mg at 3.29–3.33 Å, 6 Zr at 4.64 Å
Mg ×3 at 0.3144 0.1572 0.5000; neighbours 8 Mg at 3.14–3.52 Å, 2 K at 3.29 Å, 2 Zr at 3.33 Å
Mg ×3 at 0.6512 0.8256 0.0000; neighbours 8 Mg at 3.17–3.48 Å, 2 Zr at 3.18 Å, 2 K at 3.33 Å
Zr ×1 at 0.3333 0.6667 0.5000; neighbours 12 Mg at 3.18–3.33 Å, 6 K at 4.64 Å
Volume 199.0 Å³ per formula unit, formation energy 1.45 eV per formula unit

### KMg14Zr
Space group P4/mmm (No. 123), 16 atoms in the conventional cell
Cell: a = 6.697 Å, c = 8.559 Å
K ×1 at 0.5000 0.5000 0.5000; neighbours 14 Mg at 3.35–4.28 Å
Mg ×1 at 0.0000 0.0000 0.0000; neighbours 12 Mg at 3.04–3.35 Å
Mg ×1 at 0.5000 0.5000 0.0000; neighbours 12 Mg at 3.25–3.35 Å, 2 K at 4.28 Å
Mg ×2 at 0.5000 0.0000 0.5000; neighbours 8 Mg at 3.25 Å, 2 K at 3.35 Å, 2 Zr at 3.35 Å
Mg ×2 at 0.5000 0.0000 0.0000; neighbours 12 Mg at 3.14–3.35 Å
Mg ×8 at 0.2349 0.7651 0.7588; neighbours 8 Mg at 3.04–3.25 Å, 1 Zr at 3.14 Å, 1 K at 3.35 Å
Zr ×1 at 0.0000 0.0000 0.5000; neighbours 12 Mg at 3.14–3.35 Å
Volume 383.9 Å³ per formula unit, formation energy 1.46 eV per formula unit

### K3Mn
Space group I4/mmm (No. 139), 8 atoms in the conventional cell
Cell: a = 6.062 Å, c = 11.056 Å
K ×4 at 0.0000 0.5000 0.2500; neighbours 8 K at 4.10–4.29 Å, 4 Mn at 4.10 Å
K ×2 at 0.0000 0.0000 0.5000; neighbours 8 K at 4.10 Å, 4 Mn at 4.29 Å
Mn ×2 at 0.5000 0.5000 0.5000; neighbours 12 K at 4.10–4.29 Å
Volume 203.2 Å³ per formula unit, formation energy 1.78 eV per formula unit
Same arrangement of atoms: Sr3Th, TcAg3, MgNi3

### K3Mn
Space group Fm-3m (No. 225), 16 atoms in the conventional cell
Cell: a = 9.325 Å
K ×8 at 0.7500 0.2500 0.2500; neighbours 10 K at 4.04–4.66 Å, 4 Mn at 4.04 Å
K ×4 at 0.5000 0.0000 0.5000; neighbours 8 K at 4.04 Å
Mn ×4 at 0.5000 0.5000 0.5000; neighbours 8 K at 4.04 Å
Volume 202.7 Å³ per formula unit, formation energy 1.78 eV per formula unit
Same arrangement of atoms: MgEu3, K3Er, Mg3Ga

### K4MnMo4O15
Space group P-3 (No. 147), 48 atoms in the conventional cell
Cell: a = 10.329 Å, c = 8.094 Å
K ×6 at 0.9116 0.6086 0.6373; neighbours 8 O at 2.62–3.20 Å
K ×1 at 0.0000 0.0000 0.5000; neighbours 6 O at 2.76 Å
K ×1 at 0.0000 0.0000 0.0000; neighbours 12 O at 2.79–3.23 Å
Mn ×2 at 0.6667 0.3333 0.9638; neighbours 6 O at 2.12–2.21 Å
Mo ×6 at 0.0174 0.3406 0.8600; neighbours 4 O at 1.73–1.81 Å
Mo ×2 at 0.3333 0.6667 0.6392; neighbours 6 O at 1.74–2.21 Å
O ×6 at 0.4799 0.8246 0.5473; neighbours 1 Mo at 1.74 Å, 3 K at 2.62–2.83 Å
O ×6 at 0.2160 0.2078 0.2927; neighbours 1 Mo at 1.75 Å, 4 K at 2.76–3.23 Å
O ×6 at 0.6681 0.1876 0.1623; neighbours 2 Mo at 1.81–2.21 Å, 1 Mn at 2.21 Å
O ×6 at 0.2734 0.2593 0.9431; neighbours 1 Mo at 1.73 Å, 2 K at 2.70–2.79 Å
O ×6 at 0.4946 0.8585 0.1647; neighbours 1 Mo at 1.78 Å, 1 Mn at 2.12 Å, 2 K at 2.81–2.95 Å
Volume 373.9 Å³ per formula unit, formation energy -52.42 eV per formula unit
Same arrangement of atoms: K4CoMo4O15